Crystal structures (calculated, ±5 kJ/mol per atom)

### K2SnH2OF6
Space group C2/c (No. 15), 96 atoms in the conventional cell
Cell: a = 11.493 Å, b = 13.651 Å, c = 10.285 Å, β = 122.20 °
K ×8 at 0.6864 0.8779 0.7491; neighbours 6 F at 2.65–2.75 Å, 2 O at 2.80–2.82 Å
K ×8 at 0.1223 0.8791 0.9923; neighbours 11 F at 2.66–3.31 Å
Sn ×4 at 0.5000 0.5935 0.7500; neighbours 6 F at 1.95 Å
Sn ×4 at 0.5000 0.8367 0.2500; neighbours 6 F at 1.95 Å
H ×8 at 0.6141 0.7928 0.9902; neighbours 1 O at 0.96 Å
H ×8 at 0.6306 0.1025 0.5505; neighbours 1 O at 0.97 Å
O ×8 at 0.6003 0.8600 0.9570; neighbours 2 H at 0.96 Å, 2 K at 2.80–2.82 Å
F ×8 at 0.9073 0.0881 0.5258; neighbours 1 Sn at 1.96 Å, 3 K at 2.66–2.87 Å
F ×8 at 0.6216 0.6917 0.7474; neighbours 1 Sn at 1.95 Å, 2 K at 2.65–2.80 Å
F ×8 at 0.6376 0.8324 0.4713; neighbours 1 Sn at 1.96 Å, 3 K at 2.66–2.91 Å
F ×8 at 0.6145 0.9341 0.2306; neighbours 1 Sn at 1.95 Å, 2 K at 2.67–2.94 Å
F ×8 at 0.1246 0.0102 0.2648; neighbours 1 Sn at 1.96 Å, 4 K at 2.72–3.31 Å
F ×8 at 0.5998 0.2673 0.7180; neighbours 1 Sn at 1.96 Å, 3 K at 2.75–3.09 Å
Volume 170.7 Å³ per formula unit, formation energy -2902 kJ/mol

---

### K2SnHOF6
Space group Fdd2 (No. 43), 176 atoms in the conventional cell
Cell: a = 13.656 Å, b = 17.343 Å, c = 12.186 Å
K ×16 at 0.4993 0.1264 0.1236; neighbours 10 F at 2.74–3.21 Å
K ×8 at 0.5000 0.0000 0.8458; neighbours 6 F at 2.57–2.85 Å, 2 O at 2.78 Å
K ×8 at 0.5000 0.0000 0.4103; neighbours 6 F at 2.60–2.83 Å, 2 O at 2.72 Å
Sn ×16 at 0.2857 0.0018 0.1213; neighbours 6 F at 1.95–1.96 Å
H ×16 at 0.5754 0.0429 0.6479; neighbours 1 O at 0.97 Å
O ×16 at 0.5070 0.0419 0.6256; neighbours 1 H at 0.97 Å, 1 O at 1.47 Å, 2 K at 2.72–2.78 Å
F ×16 at 0.2876 0.3910 0.6524; neighbours 1 Sn at 1.96 Å, 3 K at 2.59–2.95 Å
F ×16 at 0.2980 0.1129 0.0929; neighbours 1 Sn at 1.96 Å, 3 K at 2.60–2.78 Å
F ×16 at 0.6796 0.0143 0.7281; neighbours 1 Sn at 1.96 Å, 2 K at 2.85–3.13 Å
F ×16 at 0.1905 0.4991 0.5024; neighbours 1 Sn at 1.95 Å, 2 K at 2.79–2.83 Å
F ×16 at 0.3859 0.0148 0.2347; neighbours 1 Sn at 1.96 Å, 3 K at 2.66–3.21 Å
F ×16 at 0.3934 0.4850 0.5181; neighbours 1 Sn at 1.96 Å, 3 K at 2.57–3.12 Å
Volume 180.4 Å³ per formula unit, formation energy -2679 kJ/mol

---

### K2SnH2OF6
Space group P1 (No. 1), 48 atoms in the conventional cell
Cell: a = 8.931 Å, b = 8.933 Å, c = 10.449 Å, α = 110.47 °, β = 111.30 °, γ = 99.47 °
K ×1 at 0.8776 0.8701 0.7552; neighbours 11 F at 2.68–3.43 Å
K ×1 at 0.1306 0.1273 0.2396; neighbours 9 F at 2.65–3.09 Å
K ×1 at 0.3624 0.8611 0.7416; neighbours 10 F at 2.65–3.41 Å
K ×1 at 0.1367 0.6293 0.2579; neighbours 10 F at 2.68–3.34 Å
K ×1 at 0.3062 0.3193 0.0002; neighbours 6 F at 2.62–2.79 Å, 2 O at 2.76–2.82 Å
K ×1 at 0.6901 0.7088 0.0080; neighbours 6 F at 2.64–2.77 Å, 2 O at 2.77–2.89 Å
K ×1 at 0.9325 0.4433 0.5013; neighbours 6 F at 2.62–2.80 Å, 2 O at 2.77–2.81 Å
K ×1 at 0.5491 0.0689 0.5079; neighbours 6 F at 2.65–2.77 Å, 2 O at 2.77–2.89 Å
Sn ×1 at 0.2118 0.7885 0.0023; neighbours 6 F at 1.94–1.97 Å
Sn ×1 at 0.7673 0.2207 0.9973; neighbours 6 F at 1.95–1.97 Å
Sn ×1 at 0.0238 0.9789 0.4948; neighbours 6 F at 1.95–1.97 Å
Sn ×1 at 0.4637 0.5407 0.5025; neighbours 6 F at 1.94–1.97 Å
H ×1 at 0.3312 0.3592 0.6949; neighbours 1 O at 0.96 Å
H ×1 at 0.7100 0.5294 0.2280; neighbours 1 O at 0.96 Å
H ×1 at 0.6473 0.6753 0.2874; neighbours 1 O at 0.96 Å
H ×1 at 0.4988 0.3630 0.8079; neighbours 1 O at 0.96 Å
H ×1 at 0.9478 0.2651 0.7256; neighbours 1 O at 0.96 Å
H ×1 at 0.5804 0.1293 0.1957; neighbours 1 O at 0.96 Å
H ×1 at 0.6851 0.0597 0.2965; neighbours 1 O at 0.96 Å
H ×1 at 0.8650 0.3891 0.7889; neighbours 1 O at 0.96 Å
O ×1 at 0.4020 0.3996 0.8031; neighbours 2 H at 0.96 Å, 2 K at 2.76–2.89 Å
O ×1 at 0.6244 0.5792 0.1950; neighbours 2 H at 0.96 Å, 2 K at 2.77–2.82 Å
O ×1 at 0.8656 0.3193 0.6950; neighbours 2 H at 0.96 Å, 2 K at 2.77–2.81 Å
O ×1 at 0.6472 0.1556 0.3016; neighbours 2 H at 0.96 Å, 2 K at 2.77–2.89 Å
F ×1 at 0.2947 0.8954 0.2254; neighbours 1 Sn at 1.96 Å, 3 K at 2.65–2.75 Å
F ×1 at 0.6679 0.0527 0.7824; neighbours 1 Sn at 1.96 Å, 3 K at 2.70–2.77 Å
F ×1 at 0.1171 0.6952 0.7791; neighbours 1 Sn at 1.96 Å, 3 K at 2.63–2.84 Å
F ×1 at 0.8662 0.3964 0.2102; neighbours 1 Sn at 1.97 Å, 2 K at 2.68–2.74 Å
F ×1 at 0.9778 0.8616 0.2802; neighbours 1 Sn at 1.96 Å, 3 K at 2.69–2.78 Å
F ×1 at 0.5791 0.6810 0.7255; neighbours 1 Sn at 1.96 Å, 3 K at 2.65–2.76 Å
F ×1 at 0.0620 0.0946 0.7081; neighbours 1 Sn at 1.97 Å, 2 K at 2.68–2.75 Å
F ×1 at 0.3340 0.4116 0.2793; neighbours 1 Sn at 1.96 Å, 3 K at 2.64–2.84 Å
F ×1 at 0.1909 0.5721 0.0095; neighbours 1 Sn at 1.94 Å, 2 K at 2.62–2.70 Å
F ×1 at 0.5403 0.1733 0.9857; neighbours 1 Sn at 1.95 Å, 2 K at 2.66–2.73 Å
F ×1 at 0.4385 0.8260 0.0146; neighbours 1 Sn at 1.95 Å, 2 K at 2.64–2.83 Å
F ×1 at 0.7408 0.3981 0.9297; neighbours 1 Sn at 1.96 Å, 1 K at 2.77 Å
F ×1 at 0.0613 0.1933 0.4819; neighbours 1 Sn at 1.95 Å, 2 K at 2.66–2.71 Å
F ×1 at 0.6872 0.5646 0.5106; neighbours 1 Sn at 1.94 Å, 2 K at 2.62–2.70 Å
F ×1 at 0.7791 0.9397 0.4268; neighbours 1 Sn at 1.96 Å, 1 K at 2.76 Å
F ×1 at 0.4344 0.3264 0.5154; neighbours 1 Sn at 1.95 Å, 2 K at 2.66–2.82 Å
F ×1 at 0.9783 0.7630 0.9771; neighbours 1 Sn at 1.97 Å, 3 K at 2.70–3.09 Å
F ×1 at 0.8005 0.0416 0.0606; neighbours 1 Sn at 1.96 Å, 3 K at 2.65–3.39 Å
F ×1 at 0.2182 0.0118 0.0055; neighbours 1 Sn at 1.97 Å, 4 K at 2.75–3.41 Å
F ×1 at 0.9963 0.2574 0.0128; neighbours 1 Sn at 1.95 Å, 4 K at 2.79–3.25 Å
F ×1 at 0.2655 0.0056 0.5572; neighbours 1 Sn at 1.96 Å, 3 K at 2.65–3.34 Å
F ×1 at 0.4687 0.7489 0.4764; neighbours 1 Sn at 1.97 Å, 4 K at 2.70–3.43 Å
F ×1 at 0.0003 0.7666 0.5126; neighbours 1 Sn at 1.95 Å, 4 K at 2.80–3.26 Å
F ×1 at 0.2442 0.5423 0.5055; neighbours 1 Sn at 1.97 Å, 3 K at 2.74–2.84 Å
Volume 171.5 Å³ per formula unit, formation energy -2903 kJ/mol

---

### K2H6TeO6F2
Space group Pbca (No. 61), 68 atoms in the conventional cell
Cell: a = 7.160 Å, b = 11.395 Å, c = 10.328 Å
K ×8 at 0.2135 0.7774 0.2261; neighbours 5 O at 2.59–2.85 Å, 2 F at 2.69–3.26 Å
Te ×4 at 0.0000 0.0000 0.0000; neighbours 6 O at 1.81–2.10 Å
H ×8 at 0.0070 0.0941 0.2098; neighbours 1 O at 0.98 Å
H ×8 at 0.8585 0.5725 0.0383; neighbours 1 O at 1.02 Å
H ×8 at 0.3555 0.0188 0.0807; neighbours 1 O at 1.02 Å
O ×8 at 0.9303 0.9030 0.1295; neighbours 1 Te at 1.81 Å, 2 K at 2.59–2.67 Å
O ×8 at 0.2786 0.9538 0.0384; neighbours 2 H at 1.02 Å, 1 Te at 2.10 Å, 1 K at 2.83 Å
O ×8 at 0.0202 0.1286 0.1230; neighbours 1 H at 0.98 Å, 1 Te at 1.95 Å, 2 K at 2.76–2.85 Å
F ×8 at 0.5053 0.6014 0.3711; neighbours 2 K at 2.69–3.26 Å
Volume 210.7 Å³ per formula unit, formation energy -2397 kJ/mol